# Relaxed crystal structures (computed, ±0.05 eV/atom)

Pr2S2F
Space group C2/m (No. 12), 10 atoms in the conventional cell
Cell: a = 7.415 Å, b = 5.440 Å, c = 5.657 Å, β = 96.41 °
Pr ×4 at 0.7773 0.0000 0.7360; neighbours 1 F at 2.32 Å, 5 S at 2.83–2.90 Å
S ×4 at 0.8348 0.0000 0.2382; neighbours 5 Pr at 2.83–2.90 Å
F ×2 at 0.5000 0.0000 0.5000; neighbours 2 Pr at 2.32 Å
Volume 113.4 Å³ per formula unit, formation energy -2.680 eV/atom

Y11In6Si4
Space group I4/mmm (No. 139), 84 atoms in the conventional cell
Cell: a = 11.375 Å, c = 16.100 Å
Y ×16 at 0.2496 0.0000 0.6857; neighbours 3 Si at 3.03–3.19 Å, 4 In at 3.33–3.39 Å, 10 Y at 3.59–4.53 Å
Y ×16 at 0.3468 0.0000 0.8981; neighbours 3 Si at 2.95 Å, 4 In at 3.05–3.32 Å, 8 Y at 3.28–4.12 Å
Y ×8 at 0.3318 0.3318 0.0000; neighbours 4 Si at 2.79–3.33 Å, 3 In at 3.28–3.42 Å, 10 Y at 3.67–4.12 Å
Y ×4 at 0.0000 0.0000 0.8309; neighbours 8 In at 3.31–3.41 Å, 1 Si at 3.38 Å, 8 Y at 3.68–4.09 Å
In ×16 at 0.2058 0.2058 0.8291; neighbours 2 In at 2.92–3.02 Å, 8 Y at 3.05–3.42 Å
In ×8 at 0.1278 0.1278 0.0000; neighbours 4 In at 2.91–3.02 Å, 7 Y at 3.28–3.41 Å
Si ×8 at 0.0000 0.6527 0.5000; neighbours 8 Y at 2.79–3.19 Å
Si ×4 at 0.0000 0.0000 0.6208; neighbours 9 Y at 3.03–3.38 Å
Si ×4 at 0.5000 0.0000 0.7500; neighbours 8 Y at 2.95–3.03 Å
Volume 520.7 Å³ per formula unit, formation energy -0.748 eV/atom

Pr5Ir4Sn10
Space group P4/mbm (No. 127), 38 atoms in the conventional cell
Cell: a = 13.929 Å, c = 4.612 Å
Pr ×2 at 0.5000 0.5000 0.0000; neighbours 12 Sn at 3.22–3.52 Å, 4 Ir at 3.45 Å, 2 Pr at 4.61 Å
Pr ×4 at 0.6766 0.1766 0.5000; neighbours 8 Sn at 3.12–3.30 Å, 4 Ir at 3.29 Å, 5 Pr at 4.12–4.61 Å
Pr ×4 at 0.8884 0.3884 0.5000; neighbours 10 Sn at 3.47–3.55 Å, 4 Ir at 3.61 Å, 6 Pr at 4.12–4.61 Å
Sn ×4 at 0.5698 0.0698 0.0000; neighbours 2 Ir at 2.63 Å, 1 Sn at 2.75 Å, 6 Pr at 3.12–3.47 Å
Sn ×8 at 0.6555 0.6993 0.0000; neighbours 2 Ir at 2.63–2.71 Å, 3 Sn at 2.86–3.25 Å, 5 Pr at 3.30–3.55 Å
Sn ×8 at 0.6617 0.5043 0.5000; neighbours 2 Ir at 2.61 Å, 4 Sn at 3.19–3.25 Å, 4 Pr at 3.22–3.55 Å
Ir ×8 at 0.7460 0.5274 0.0000; neighbours 5 Sn at 2.61–2.71 Å, 5 Pr at 3.29–3.61 Å
Volume 447.4 Å³ per formula unit, formation energy -0.802 eV/atom